Numbers of N neighbours of Pt, 51 sites with N alone (computed, from a machine-learned potential)

neighbours,share
2,16%
3,8%
4,69%
6,8%